Solid-state reactions, energies at 0 K (calculated)

K3N + AlCl3 = 3 KCl + AlN   -263 ± 6 kcal/mol
Cd3N2 + 2 YF3 = 3 CdF2 + 2 YN   91 ± 10 kcal/mol
4 LiCl + HfF4 = 4 LiF + HfCl4   24 ± 2 kcal/mol

* * *

Na2Te + CaSe = Na2Se + CaTe   8 ± 3 kcal/mol
3 CsF + GaCl3 = 3 CsCl + GaF3   -67 ± 1.7 kcal/mol
2 Sr3N2 + 3 HfS2 = 6 SrS + Hf3N4   -466 ± 15 kcal/mol
3 MgTe + 2 YI3 = 3 MgI2 + Y2Te3   -7 ± 10 kcal/mol
3 AgCl + ScBr3 = 3 AgBr + ScCl3   -33 ± 1.7 kcal/mol
KI + CsCl = KCl + CsI   -3 ± 0.7 kcal/mol

* * *

2 Sc2O3 + 3 HfBr4 -> 4 ScBr3 + 3 HfO2
Formation energies (kcal/mol): Sc2O3 -459.5; HfBr4 -169.4; ScBr3 -169.9; HfO2 -268.2.
ΔE = 4×(-169.9) + 3×(-268.2) − 2×(-459.5) − 3×(-169.4) ≈ -57 ± 10 kcal/mol

3 BeBr2 + 2 NdI3 -> 3 BeI2 + 2 NdBr3
Formation energies (kcal/mol): BeBr2 -84.7; NdI3 -141.9; BeI2 -50.2; NdBr3 -201.2.
ΔE = 3×(-50.2) + 2×(-201.2) − 3×(-84.7) − 2×(-141.9) ≈ -15 ± 3 kcal/mol

MgO + BaI2 -> MgI2 + BaO
Formation energies (kcal/mol): MgO -144; BaI2 -146; MgI2 -88; BaO -132.
ΔE = 1×(-88) + 1×(-132) − 1×(-144) − 1×(-146) = 70 ± 1.9 kcal/mol

BeBr2 + BaO -> BeO + BaBr2
Formation energies (kcal/mol): BeBr2 -85; BaO -132; BeO -146; BaBr2 -179.
ΔE = 1×(-146) + 1×(-179) − 1×(-85) − 1×(-132) = -108 ± 1.9 kcal/mol

Rb2O + CaS -> Rb2S + CaO
Formation energies (kcal/mol): Rb2O -77; CaS -114; Rb2S -84; CaO -152.
ΔE = 1×(-84) + 1×(-152) − 1×(-77) − 1×(-114) = -45 ± 3 kcal/mol

Rb2Te + ZnI2 -> 2 RbI + ZnTe
Formation energies (kcal/mol): Rb2Te -81.1; ZnI2 -51.9; RbI -79.7; ZnTe -28.0.
ΔE = 2×(-79.7) + 1×(-28.0) − 1×(-81.1) − 1×(-51.9) ≈ -54 ± 4 kcal/mol

* * *

2 BaI2 + ZrBr4 → 2 BaBr2 + ZrI4   -18 ± 1.8 kcal/mol
3 CaO + 2 YI3 → 3 CaI2 + Y2O3   -88 ± 5 kcal/mol
BaO + CdI2 → BaI2 + CdO   -26 ± 1.9 kcal/mol
Be3N2 + Ga2O3 → 3 BeO + 2 GaN   -95 ± 8 kcal/mol

* * *

2 CsCl + MgBr2 -> 2 CsBr + MgCl2
Formation energies (eV): CsCl -4.601; MgBr2 -5.306; CsBr -4.146; MgCl2 -6.670.
ΔE = 2×(-4.146) + 1×(-6.670) − 2×(-4.601) − 1×(-5.306) ≈ -0.45 ± 0.05 eV

3 ZnO + 2 LaN -> Zn3N2 + La2O3
Formation energies (eV): ZnO -3.652; LaN -2.821; Zn3N2 -0.239; La2O3 -18.572.
ΔE = 1×(-0.239) + 1×(-18.572) − 3×(-3.652) − 2×(-2.821) ≈ -2.21 ± 0.3 eV

3 CdO + 2 GaN -> Cd3N2 + Ga2O3
Formation energies (eV): CdO -2.66; GaN -1.37; Cd3N2 2.37; Ga2O3 -11.39.
ΔE = 1×(2.37) + 1×(-11.39) − 3×(-2.66) − 2×(-1.37) = 1.70 ± 0.3 eV

Na2O + 2 CsBr -> 2 NaBr + Cs2O
Formation energies (eV): Na2O -4.29; CsBr -4.15; NaBr -3.68; Cs2O -3.52.
ΔE = 2×(-3.68) + 1×(-3.52) − 1×(-4.29) − 2×(-4.15) = 1.71 ± 0.12 eV

3 ZnCl2 + 2 LuI3 -> 3 ZnI2 + 2 LuCl3
Formation energies (eV): ZnCl2 -4.353; LuI3 -5.780; ZnI2 -2.251; LuCl3 -9.879.
ΔE = 3×(-2.251) + 2×(-9.879) − 3×(-4.353) − 2×(-5.780) ≈ -1.89 ± 0.12 eV

ZrO2 + HfTe2 -> ZrTe2 + HfO2
Formation energies (eV): ZrO2 -11.40; HfTe2 -2.97; ZrTe2 -3.08; HfO2 -11.63.
ΔE = 1×(-3.08) + 1×(-11.63) − 1×(-11.40) − 1×(-2.97) = -0.34 ± 0.18 eV

2 Cd3N2 + 3 HfI4 -> 6 CdI2 + Hf3N4
Formation energies (eV): Cd3N2 2.368; HfI4 -5.143; CdI2 -2.130; Hf3N4 -12.344.
ΔE = 6×(-2.130) + 1×(-12.344) − 2×(2.368) − 3×(-5.143) ≈ -14.43 ± 0.9 eV

6 CsF + Ga2S3 -> 3 Cs2S + 2 GaF3
Formation energies (eV): CsF -5.755; Ga2S3 -4.337; Cs2S -3.743; GaF3 -11.765.
ΔE = 3×(-3.743) + 2×(-11.765) − 6×(-5.755) − 1×(-4.337) ≈ 4.11 ± 0.4 eV

2 RbI + Ag2Te -> Rb2Te + 2 AgI
Formation energies (eV): RbI -3.46; Ag2Te -0.34; Rb2Te -3.52; AgI -0.65.
ΔE = 1×(-3.52) + 2×(-0.65) − 2×(-3.46) − 1×(-0.34) = 2.44 ± 0.2 eV

2 K2S + HfTe2 -> 2 K2Te + HfS2
Formation energies (eV): K2S -3.761; HfTe2 -2.971; K2Te -3.557; HfS2 -5.339.
ΔE = 2×(-3.557) + 1×(-5.339) − 2×(-3.761) − 1×(-2.971) ≈ -1.96 ± 0.3 eV

* * *

6 LiF + Sc2Se3 ⟶ 3 Li2Se + 2 ScF3
Formation energies (kJ/mol): LiF −619.8; Sc2Se3 −950.3; Li2Se −420.7; ScF3 −1652.7.
ΔE = 3×(−420.7) + 2×(−1652.7) − 6×(−619.8) − 1×(−950.3) ≈ 102 ± 50 kJ/mol

La2S3 + 2 LuCl3 ⟶ 2 LaCl3 + Lu2S3
Formation energies (kJ/mol): La2S3 −1201.4; LuCl3 −953.2; LaCl3 −1075.6; Lu2S3 −1127.9.
ΔE = 2×(−1075.6) + 1×(−1127.9) − 1×(−1201.4) − 2×(−953.2) ≈ −171 ± 30 kJ/mol

6 LiCl + Mg3N2 ⟶ 2 Li3N + 3 MgCl2
Formation energies (kJ/mol): LiCl −410.0; Mg3N2 −437.5; Li3N −167.8; MgCl2 −643.6.
ΔE = 2×(−167.8) + 3×(−643.6) − 6×(−410.0) − 1×(−437.5) ≈ 631 ± 60 kJ/mol

Cs2Te + ZnBr2 ⟶ 2 CsBr + ZnTe
Formation energies (kJ/mol): Cs2Te −355; ZnBr2 −320; CsBr −400; ZnTe −117.
ΔE = 2×(−400) + 1×(−117) − 1×(−355) − 1×(−320) = −242 ± 17 kJ/mol

YN + LuCl3 ⟶ YCl3 + LuN
Formation energies (kJ/mol): YN −371.9; LuCl3 −953.2; YCl3 −1017.9; LuN −386.6.
ΔE = 1×(−1017.9) + 1×(−386.6) − 1×(−371.9) − 1×(−953.2) ≈ −79 ± 20 kJ/mol

Ag2O + BaCl2 ⟶ 2 AgCl + BaO
Formation energies (kJ/mol): Ag2O −34.8; BaCl2 −865.1; AgCl −127.5; BaO −552.8.
ΔE = 2×(−127.5) + 1×(−552.8) − 1×(−34.8) − 1×(−865.1) ≈ 92 ± 10 kJ/mol

3 CdBr2 + 2 AlN ⟶ Cd3N2 + 2 AlBr3
Formation energies (kJ/mol): CdBr2 −305; AlN −315; Cd3N2 228; AlBr3 −497.
ΔE = 1×(228) + 2×(−497) − 3×(−305) − 2×(−315) = 779 ± 40 kJ/mol

3 Rb2O + 2 ScI3 ⟶ 6 RbI + Sc2O3
Formation energies (kJ/mol): Rb2O −324.0; ScI3 −501.3; RbI −333.5; Sc2O3 −1922.5.
ΔE = 6×(−333.5) + 1×(−1922.5) − 3×(−324.0) − 2×(−501.3) ≈ −1949 ± 30 kJ/mol

6 AgCl + Nd2O3 ⟶ 3 Ag2O + 2 NdCl3
Formation energies (kJ/mol): AgCl −127.5; Nd2O3 −1806.6; Ag2O −34.8; NdCl3 −1037.6.
ΔE = 3×(−34.8) + 2×(−1037.6) − 6×(−127.5) − 1×(−1806.6) ≈ 392 ± 30 kJ/mol

BeF2 + CdSe ⟶ BeSe + CdF2
Formation energies (kJ/mol): BeF2 −1035; CdSe −145; BeSe −203; CdF2 −705.
ΔE = 1×(−203) + 1×(−705) − 1×(−1035) − 1×(−145) = 272 ± 14 kJ/mol